Solid-state reactions, energies at 0 K (computed, machine-learned potential)

2 K2S + HfI4 ⟶ 4 KI + HfS2
Formation energies (kJ/mol): K2S -362.9; HfI4 -496.3; KI -328.7; HfS2 -515.1.
ΔE = 4×(-328.7) + 1×(-515.1) − 2×(-362.9) − 1×(-496.3) ≈ -608 ± 20 kJ/mol

2 Al2O3 + 3 ZrTe2 ⟶ 2 Al2Te3 + 3 ZrO2
Formation energies (kJ/mol): Al2O3 -1684.9; ZrTe2 -297.1; Al2Te3 -272.8; ZrO2 -1099.8.
ΔE = 2×(-272.8) + 3×(-1099.8) − 2×(-1684.9) − 3×(-297.1) ≈ 416 ± 60 kJ/mol

2 Na2S + ZrCl4 ⟶ 4 NaCl + ZrS2
Formation energies (kJ/mol): Na2S -372; ZrCl4 -988; NaCl -413; ZrS2 -504.
ΔE = 4×(-413) + 1×(-504) − 2×(-372) − 1×(-988) = -424 ± 20 kJ/mol

3 K2Te + 2 LaBr3 ⟶ 6 KBr + La2Te3
Formation energies (kJ/mol): K2Te -343.2; LaBr3 -885.0; KBr -386.9; La2Te3 -882.2.
ΔE = 6×(-386.9) + 1×(-882.2) − 3×(-343.2) − 2×(-885.0) ≈ -404 ± 50 kJ/mol

2 AgCl + BaBr2 ⟶ 2 AgBr + BaCl2
Formation energies (kJ/mol): AgCl -127.46; BaBr2 -747.46; AgBr -93.93; BaCl2 -865.07.
ΔE = 2×(-93.93) + 1×(-865.07) − 2×(-127.46) − 1×(-747.46) ≈ -51 ± 5 kJ/mol

BeBr2 + ZnCl2 ⟶ BeCl2 + ZnBr2
Formation energies (kJ/mol): BeBr2 -354; ZnCl2 -420; BeCl2 -501; ZnBr2 -320.
ΔE = 1×(-501) + 1×(-320) − 1×(-354) − 1×(-420) = -47 ± 4 kJ/mol

6 NaI + Y2Te3 ⟶ 3 Na2Te + 2 YI3
Formation energies (kJ/mol): NaI -289.9; Y2Te3 -811.8; Na2Te -321.5; YI3 -631.4.
ΔE = 3×(-321.5) + 2×(-631.4) − 6×(-289.9) − 1×(-811.8) ≈ 324 ± 50 kJ/mol

3 ZnSe + Y2Te3 ⟶ 3 ZnTe + Y2Se3
Formation energies (kJ/mol): ZnSe -178; Y2Te3 -812; ZnTe -117; Y2Se3 -1060.
ΔE = 3×(-117) + 1×(-1060) − 3×(-178) − 1×(-812) = -65 ± 30 kJ/mol

2 Li3N + 3 Ag2S ⟶ 3 Li2S + 2 Ag3N
Formation energies (kJ/mol): Li3N -167.8; Ag2S -29.8; Li2S -447.1; Ag3N 318.7.
ΔE = 3×(-447.1) + 2×(318.7) − 2×(-167.8) − 3×(-29.8) ≈ -279 ± 60 kJ/mol

3 BaF2 + Al2O3 ⟶ 3 BaO + 2 AlF3
Formation energies (kJ/mol): BaF2 -1214; Al2O3 -1685; BaO -553; AlF3 -1515.
ΔE = 3×(-553) + 2×(-1515) − 3×(-1214) − 1×(-1685) = 638 ± 20 kJ/mol

K2S + MgSe → K2Se + MgS   -0.53 ± 0.15 eV
3 ZnI2 + Sc2Te3 → 3 ZnTe + 2 ScI3   -0.13 ± 0.4 eV
Ga2Se3 + Nd2O3 → Ga2O3 + Nd2Se3   0.02 ± 0.3 eV

Lowest-energy products of mixtures of solids, 0 K

K2S + SrS: no products of lower energy found

CeF3 + SrF2: no products of lower energy found

PI3 + Bi = P + BiI3
Formation energies (eV): PI3 -0.24; Bi 0.00; P 0.00; BiI3 -1.59.
ΔE = 1×(0.00) + 1×(-1.59) − 1×(-0.24) − 1×(0.00) = -1.35 ± 0.1 eV

K3JS4 (Pnma), J = V, Nb and Ta (±0.03 eV/atom)

| compound | a (Å) | b (Å) | c (Å) | volume per formula unit (Å³) | J–S distance (Å) | energy of formation (eV/atom) |
| --- | --- | --- | --- | --- | --- | --- |
| K3VS4 | 9.071 | 10.425 | 9.089 | 214.9 | 2.15 | -1.300 |
| K3NbS4 | 9.223 | 10.577 | 9.347 | 227.9 | 2.27 | -1.384 |
| K3TaS4 | 9.219 | 10.597 | 9.361 | 228.6 | 2.27 | -1.431 |

Lowest-energy products of mixtures of solids, 0 K

K2S + Sr → 2 K + SrS
Formation energies (eV): K2S -3.76; Sr 0.00; K 0.00; SrS -4.97.
ΔE = 2×(0.00) + 1×(-4.97) − 1×(-3.76) − 1×(0.00) = -1.21 ± 0.14 eV

3 VCl5 + 2 Au → 2 AuCl3 + 3 VCl3
Formation energies (eV): VCl5 -6.212; Au 0.000; AuCl3 -1.251; VCl3 -6.119.
ΔE = 2×(-1.251) + 3×(-6.119) − 3×(-6.212) − 2×(0.000) ≈ -2.22 ± 0.4 eV

Er2Se3 + Ag: no products of lower energy found

CuCl2 + CdCl2: no products of lower energy found

21 PdS2 + 28 Ga → 6 Pd2Ga + 11 Ga2S3 + 9 PdS
Formation energies (eV): PdS2 -0.977; Ga 0.000; Pd2Ga -2.214; Ga2S3 -4.337; PdS -0.881.
ΔE = 6×(-2.214) + 11×(-4.337) + 9×(-0.881) − 21×(-0.977) − 28×(0.000) ≈ -48.40 ± 1.4 eV

ErI3 + Fe: no products of lower energy found

Solid-state reactions, energies at 0 K

K2S + ZnBr2 → 2 KBr + ZnS
Formation energies (kcal/mol): K2S -86.7; ZnBr2 -76.6; KBr -92.5; ZnS -48.3.
ΔE = 2×(-92.5) + 1×(-48.3) − 1×(-86.7) − 1×(-76.6) ≈ -70 ± 3 kcal/mol

2 SrI2 + HfCl4 → 2 SrCl2 + HfI4
Formation energies (kcal/mol): SrI2 -135.7; HfCl4 -239.8; SrCl2 -200.2; HfI4 -118.6.
ΔE = 2×(-200.2) + 1×(-118.6) − 2×(-135.7) − 1×(-239.8) ≈ -8 ± 1.8 kcal/mol

3 BeTe + Gd2S3 → 3 BeS + Gd2Te3
Formation energies (kcal/mol): BeTe -25.8; Gd2S3 -276.1; BeS -61.6; Gd2Te3 -189.0.
ΔE = 3×(-61.6) + 1×(-189.0) − 3×(-25.8) − 1×(-276.1) ≈ -20 ± 8 kcal/mol

3 CaSe + 2 YBr3 → 3 CaBr2 + Y2Se3
Formation energies (kcal/mol): CaSe -106.7; YBr3 -199.3; CaBr2 -160.6; Y2Se3 -253.3.
ΔE = 3×(-160.6) + 1×(-253.3) − 3×(-106.7) − 2×(-199.3) ≈ -16 ± 10 kcal/mol

3 CsF + AlCl3 → 3 CsCl + AlF3
Formation energies (kcal/mol): CsF -132.7; AlCl3 -169.9; CsCl -106.1; AlF3 -362.1.
ΔE = 3×(-106.1) + 1×(-362.1) − 3×(-132.7) − 1×(-169.9) ≈ -112 ± 1.7 kcal/mol

Rb2S + SrO → Rb2O + SrS
Formation energies (kcal/mol): Rb2S -84; SrO -142; Rb2O -77; SrS -115.
ΔE = 1×(-77) + 1×(-115) − 1×(-84) − 1×(-142) = 34 ± 3 kcal/mol

3 Rb2O + 2 YF3 → 6 RbF + Y2O3
Formation energies (kcal/mol): Rb2O -77.4; YF3 -414.5; RbF -133.3; Y2O3 -459.8.
ΔE = 6×(-133.3) + 1×(-459.8) − 3×(-77.4) − 2×(-414.5) ≈ -198 ± 7 kcal/mol

3 SrTe + Nd2O3 → 3 SrO + Nd2Te3
Formation energies (kcal/mol): SrTe -93.24; Nd2O3 -431.79; SrO -141.77; Nd2Te3 -198.68.
ΔE = 3×(-141.77) + 1×(-198.68) − 3×(-93.24) − 1×(-431.79) ≈ 88 ± 8 kcal/mol

ScI3 + LuN → ScN + LuI3
Formation energies (kcal/mol): ScI3 -120; LuN -92; ScN -99; LuI3 -133.
ΔE = 1×(-99) + 1×(-133) − 1×(-120) − 1×(-92) = -20 ± 5 kcal/mol

Na2Te + CaF2 → 2 NaF + CaTe
Formation energies (kcal/mol): Na2Te -77; CaF2 -295; NaF -138; CaTe -87.
ΔE = 2×(-138) + 1×(-87) − 1×(-77) − 1×(-295) = 9 ± 4 kcal/mol